# Crystal structures (calculated, machine-learned potential, ±0.03 eV per atom)

SrNiO2
Space group Cmcm (No. 63), 16 atoms in the conventional cell
Cell: a = 3.639 Å, b = 16.077 Å, c = 3.744 Å
Sr ×4 at 0.5000 0.6670 0.2500; neighbours 7 O at 2.48–2.62 Å
Ni ×4 at 0.5000 0.9374 0.2500; neighbours 4 O at 1.86–1.88 Å
O ×4 at 0.5000 0.8210 0.2500; neighbours 1 Ni at 1.87 Å, 5 Sr at 2.48–2.62 Å
O ×4 at 0.0000 0.5532 0.2500; neighbours 3 Ni at 1.86–1.88 Å, 2 Sr at 2.58 Å
Volume 54.8 Å³ per formula unit, formation energy -8.57 eV per formula unit

Sr9Ni7O21
Space group R-3c (No. 167), 222 atoms in the conventional cell
Cell: a = 9.420 Å, c = 35.715 Å
Sr ×36 at 0.0036 0.3594 0.3616; neighbours 9 O at 2.39–2.98 Å
Sr ×18 at 0.9949 0.3333 0.5833; neighbours 10 O at 2.50–2.96 Å
Ni ×6 at 0.3333 0.6667 0.6667; neighbours 6 O at 1.86 Å
Ni ×12 at 0.6667 0.3333 0.4014; neighbours 6 O at 1.82–1.94 Å
Ni ×12 at 0.6667 0.3333 0.5486; neighbours 6 O at 1.86–1.89 Å
Ni ×12 at 0.6667 0.3333 0.4743; neighbours 6 O at 2.10–2.17 Å
O ×36 at 0.6713 0.4957 0.6487; neighbours 2 Ni at 1.86–2.17 Å, 4 Sr at 2.49–2.82 Å
O ×18 at 0.8177 0.4843 0.5833; neighbours 2 Ni at 1.89 Å, 4 Sr at 2.53–2.68 Å
O ×36 at 0.8299 0.3518 0.4319; neighbours 2 Ni at 1.82–2.10 Å, 4 Sr at 2.39–2.98 Å
O ×36 at 0.1878 0.5038 0.6343; neighbours 2 Ni at 1.86–1.94 Å, 4 Sr at 2.50–2.69 Å
Volume 457.4 Å³ per formula unit, formation energy -78.62 eV per formula unit